Crystal structures (computed, ±0.03 eV/atom)

Ba3Ce2C5O15F2
Space group C2/m (No. 12), 108 atoms in the conventional cell
Cell: a = 21.249 Å, b = 5.046 Å, c = 13.127 Å, β = 94.75 °
Ba ×4 at 0.8138 0.5000 0.9046; neighbours 7 O at 2.71–2.88 Å, 3 F at 2.71–2.86 Å
Ba ×4 at 0.6923 0.5000 0.6008; neighbours 11 O at 2.66–2.96 Å
Ba ×2 at 0.5000 0.0000 0.5000; neighbours 12 O at 2.92–2.95 Å
Ba ×2 at 0.0000 0.0000 0.0000; neighbours 6 O at 2.83–2.89 Å, 6 F at 2.93–2.97 Å
Ce ×4 at 0.5999 0.0000 0.8150; neighbours 1 F at 2.35 Å, 9 O at 2.45–2.63 Å
Ce ×4 at 0.6051 0.5000 0.2881; neighbours 1 F at 2.38 Å, 9 O at 2.46–2.69 Å
C ×4 at 0.9588 0.5000 0.7991; neighbours 3 O at 1.28 Å
C ×4 at 0.5484 0.5000 0.6464; neighbours 3 O at 1.28 Å
C ×4 at 0.7458 0.5000 0.2758; neighbours 3 O at 1.28 Å
C ×4 at 0.6609 0.5000 0.9019; neighbours 3 O at 1.28 Å
C ×4 at 0.8501 0.5000 0.5394; neighbours 3 O at 1.27 Å
O ×8 at 0.7147 0.7184 0.2755; neighbours 1 C at 1.29 Å, 1 Ce at 2.59 Å, 2 Ba at 2.78–2.83 Å
O ×4 at 0.8060 0.5000 0.2810; neighbours 1 C at 1.28 Å, 1 Ce at 2.45 Å, 2 Ba at 2.96 Å
O ×4 at 0.8979 0.0000 0.1322; neighbours 1 C at 1.29 Å, 2 Ce at 2.62 Å, 1 Ba at 2.89 Å
O ×8 at 0.9880 0.7202 0.8129; neighbours 1 C at 1.28 Å, 2 Ce at 2.62–2.69 Å, 1 Ba at 2.83 Å
O ×4 at 0.7941 0.5000 0.4964; neighbours 1 C at 1.27 Å, 3 Ba at 2.66–2.85 Å
O ×8 at 0.9218 0.2205 0.3408; neighbours 1 C at 1.28 Å, 1 Ce at 2.50 Å, 2 Ba at 2.83–2.92 Å
O ×8 at 0.8795 0.7199 0.5580; neighbours 1 C at 1.29 Å, 1 Ce at 2.46 Å, 2 Ba at 2.85–2.95 Å
O ×8 at 0.8104 0.2216 0.0845; neighbours 1 C at 1.28 Å, 1 Ce at 2.63 Å, 2 Ba at 2.75–2.88 Å
O ×4 at 0.5099 0.5000 0.3866; neighbours 1 C at 1.28 Å, 1 Ce at 2.49 Å, 2 Ba at 2.95 Å
O ×4 at 0.5996 0.0000 0.2352; neighbours 1 C at 1.28 Å, 2 Ce at 2.62 Å, 1 Ba at 2.71 Å
F ×4 at 0.5726 0.0000 0.9851; neighbours 1 Ce at 2.35 Å, 3 Ba at 2.71–2.97 Å
F ×4 at 0.6248 0.5000 0.1123; neighbours 1 Ce at 2.38 Å, 3 Ba at 2.86–2.93 Å
Volume 350.7 Å³ per formula unit, formation energy -2.748 eV/atom

BaSrCaWO6
Space group P222 (No. 16), 40 atoms in the conventional cell
Cell: a = 8.254 Å, b = 8.291 Å, c = 8.296 Å
Ba ×1 at 0.0000 0.0000 0.0000; neighbours 12 O at 2.83–3.07 Å
Ba ×1 at 0.5000 0.5000 0.5000; neighbours 12 O at 2.82–3.01 Å
Ba ×1 at 0.5000 0.0000 0.0000; neighbours 12 O at 2.70–3.15 Å
Ba ×1 at 0.0000 0.0000 0.5000; neighbours 12 O at 2.72–3.33 Å
Sr ×1 at 0.0000 0.5000 0.5000; neighbours 12 O at 2.58–3.26 Å
Sr ×1 at 0.5000 0.5000 0.0000; neighbours 12 O at 2.60–3.35 Å
Sr ×1 at 0.5000 0.0000 0.5000; neighbours 12 O at 2.53–3.28 Å
Sr ×1 at 0.0000 0.5000 0.0000; neighbours 12 O at 2.55–3.17 Å
Ca ×4 at 0.2501 0.2506 0.2511; neighbours 6 O at 2.26–2.29 Å
W ×4 at 0.7485 0.7453 0.7507; neighbours 6 O at 1.91–1.93 Å
O ×4 at 0.9778 0.7157 0.7825; neighbours 1 W at 1.93 Å, 1 Ca at 2.28 Å, 2 Sr at 2.55–2.95 Å, 2 Ba at 2.97–3.33 Å
O ×4 at 0.7183 0.7582 0.9793; neighbours 1 W at 1.92 Å, 1 Ca at 2.27 Å, 2 Ba at 2.70–3.07 Å, 2 Sr at 2.80–3.17 Å
O ×4 at 0.7779 0.9762 0.7408; neighbours 1 W at 1.93 Å, 1 Ca at 2.29 Å, 3 Ba at 2.72–3.15 Å, 1 Sr at 3.05 Å
O ×4 at 0.5223 0.7813 0.7116; neighbours 1 W at 1.92 Å, 1 Ca at 2.28 Å, 2 Sr at 2.53–3.35 Å, 2 Ba at 2.92–3.01 Å
O ×4 at 0.7854 0.7251 0.5225; neighbours 1 W at 1.92 Å, 1 Ca at 2.28 Å, 2 Sr at 2.58–3.28 Å, 2 Ba at 2.89–3.01 Å
O ×4 at 0.7105 0.5192 0.7673; neighbours 1 W at 1.91 Å, 1 Ca at 2.26 Å, 3 Sr at 2.60–3.26 Å, 1 Ba at 2.82 Å
Volume 141.9 Å³ per formula unit, formation energy -3.067 eV/atom

KAuTe
Space group P6_3/mmc (No. 194), 6 atoms in the conventional cell
Cell: a = 4.654 Å, c = 9.574 Å
K ×2 at 0.0000 0.0000 0.5000; neighbours 6 Au at 3.60 Å, 6 Te at 3.60 Å, 8 K at 4.65–4.79 Å
Te ×2 at 0.3333 0.6667 0.7500; neighbours 3 Au at 2.69 Å, 6 K at 3.60 Å
Au ×2 at 0.6667 0.3333 0.7500; neighbours 3 Te at 2.69 Å, 6 K at 3.60 Å
Volume 89.8 Å³ per formula unit, formation energy -0.669 eV/atom
Same arrangement of atoms: LiBaP, CaZnSi, BaZnPb, BaZnSi

---

Crystal structures (±0.05 eV/atom)

ErNi4P2
Space group P4_2/mnm (No. 136), 14 atoms in the conventional cell
Cell: a = 7.046 Å, c = 3.573 Å
Er ×2 at 0.5000 0.5000 0.0000; neighbours 6 P at 2.79–2.83 Å, 12 Ni at 3.02–3.15 Å, 2 Er at 3.57 Å
Ni ×8 at 0.1641 0.5842 0.5000; neighbours 3 P at 2.29 Å, 6 Ni at 2.51–2.60 Å, 3 Er at 3.02–3.15 Å
P ×4 at 0.7200 0.7200 0.5000; neighbours 6 Ni at 2.29 Å, 3 Er at 2.79–2.83 Å
Volume 88.7 Å³ per formula unit, formation energy -0.890 eV/atom
Same arrangement of atoms: TmNi4As2, HoNi4P2, TmNi4P2, DyNi4As2

---

TmPtAl
Space group Pnma (No. 62), 12 atoms in the conventional cell
Cell: a = 6.786 Å, b = 4.335 Å, c = 7.654 Å
Tm ×4 at 0.0246 0.2500 0.6831; neighbours 6 Pt at 2.84–3.72 Å, 6 Al at 3.04–3.23 Å, 6 Tm at 3.54–4.33 Å
Al ×4 at 0.1484 0.2500 0.0649; neighbours 4 Pt at 2.58–2.62 Å, 6 Tm at 3.04–3.23 Å
Pt ×4 at 0.2729 0.2500 0.3850; neighbours 4 Al at 2.58–2.62 Å, 6 Tm at 2.84–3.72 Å
Volume 56.3 Å³ per formula unit, formation energy -1.187 eV/atom

---

Nd2SnS5
Space group Pbam (No. 55), 16 atoms in the conventional cell
Cell: a = 7.728 Å, b = 11.124 Å, c = 3.916 Å
Nd ×4 at 0.4391 0.6700 0.5000; neighbours 9 S at 2.76–3.39 Å
Sn ×2 at 0.0000 0.5000 0.0000; neighbours 6 S at 2.53–2.57 Å
S ×4 at 0.1846 0.4218 0.5000; neighbours 2 Sn at 2.57 Å, 3 Nd at 2.96–3.39 Å
S ×4 at 0.6548 0.7993 0.0000; neighbours 1 Sn at 2.53 Å, 4 Nd at 2.95–2.96 Å
S ×2 at 0.0000 0.0000 0.0000; neighbours 4 Nd at 2.76 Å
Volume 168.3 Å³ per formula unit, formation energy -1.735 eV/atom

---

Sc2CoGa
Space group P4/mmm (No. 123), 4 atoms in the conventional cell
Cell: a = 4.566 Å, c = 3.280 Å
Sc ×2 at 0.0000 0.5000 0.5000; neighbours 4 Co at 2.81 Å, 4 Ga at 2.81 Å, 6 Sc at 3.23–3.28 Å
Ga ×1 at 0.0000 0.0000 0.0000; neighbours 8 Sc at 2.81 Å, 4 Co at 3.23 Å
Co ×1 at 0.5000 0.5000 0.0000; neighbours 8 Sc at 2.81 Å, 4 Ga at 3.23 Å, 2 Co at 3.28 Å
Volume 68.4 Å³ per formula unit, formation energy -0.502 eV/atom
Same arrangement of atoms: Ti2OsZn

---

SrPd2Sb2
Space group P4/nmm (No. 129), 10 atoms in the conventional cell, origin choice 2
Cell: a = 4.635 Å, c = 10.554 Å
Sr ×2 at 0.2500 0.2500 0.7575; neighbours 9 Pd at 3.45–4.06 Å, 9 Sb at 3.50–3.88 Å, 4 Sr at 4.63 Å
Sb ×2 at 0.7500 0.2500 0.5000; neighbours 4 Pd at 2.68 Å, 4 Sb at 3.28 Å, 4 Sr at 3.57 Å
Sb ×2 at 0.2500 0.2500 0.1253; neighbours 5 Pd at 2.61–2.67 Å, 5 Sr at 3.50–3.88 Å
Pd ×2 at 0.7500 0.2500 0.0000; neighbours 4 Sb at 2.67 Å, 4 Pd at 3.28 Å, 4 Sr at 3.45 Å
Pd ×2 at 0.2500 0.2500 0.3725; neighbours 5 Sb at 2.61–2.68 Å, 5 Sr at 3.55–4.06 Å
Volume 113.3 Å³ per formula unit, formation energy -0.845 eV/atom
Same arrangement of atoms: LaCu2Sn2, CePd2Sb2, UCo2Ge2, NdNi2Sn2

---

Rb8U9O31
Space group Pbcn (No. 60), 192 atoms in the conventional cell
Cell: a = 33.982 Å, b = 6.997 Å, c = 14.313 Å
Rb ×8 at 0.9728 0.2402 0.9867; neighbours 8 O at 2.73–3.52 Å
Rb ×8 at 0.9125 0.2480 0.4493; neighbours 8 O at 2.73–3.69 Å
Rb ×8 at 0.8530 0.2816 0.8963; neighbours 8 O at 2.75–3.74 Å
Rb ×8 at 0.2199 0.8040 0.6248; neighbours 8 O at 2.79–3.59 Å
U ×8 at 0.8306 0.0637 0.6336; neighbours 6 O at 1.84–2.28 Å
U ×4 at 0.5000 0.9512 0.2500; neighbours 7 O at 1.84–2.56 Å
U ×8 at 0.2844 0.0157 0.8826; neighbours 6 O at 1.83–2.29 Å
U ×8 at 0.5565 0.5848 0.7130; neighbours 6 O at 1.86–2.24 Å
U ×8 at 0.3900 0.8809 0.3262; neighbours 7 O at 1.83–2.50 Å
O ×8 at 0.3180 0.4343 0.2415; neighbours 1 U at 1.84 Å, 2 Rb at 2.75–2.79 Å
O ×8 at 0.6750 0.7505 0.1324; neighbours 3 U at 2.15–2.46 Å, 1 Rb at 3.52 Å
O ×8 at 0.2710 0.6964 0.8984; neighbours 3 U at 2.28–2.29 Å, 1 Rb at 3.26 Å
O ×8 at 0.3410 0.4392 0.4938; neighbours 1 U at 1.86 Å, 3 Rb at 2.88–2.95 Å
O ×8 at 0.7106 0.9715 0.9888; neighbours 1 U at 1.85 Å, 3 Rb at 2.86–3.10 Å
O ×8 at 0.0730 0.0826 0.6629; neighbours 1 U at 1.86 Å, 3 Rb at 2.86–3.00 Å
O ×8 at 0.8444 0.6242 0.1402; neighbours 3 U at 2.24–2.35 Å, 2 Rb at 3.69–3.74 Å
O ×8 at 0.9841 0.4473 0.3728; neighbours 1 U at 1.84 Å, 3 Rb at 2.75–3.01 Å
O ×8 at 0.3888 0.5436 0.3343; neighbours 3 U at 2.16–2.36 Å
O ×8 at 0.5662 0.1016 0.2055; neighbours 3 U at 2.19–2.56 Å
O ×8 at 0.9596 0.9116 0.0886; neighbours 1 U at 1.86 Å, 3 Rb at 2.75–2.79 Å
O ×8 at 0.5968 0.1122 0.5493; neighbours 1 U at 1.84 Å, 3 Rb at 2.73–2.94 Å
O ×4 at 0.0000 0.2118 0.7500; neighbours 3 U at 2.18–2.36 Å, 2 Rb at 3.52 Å
O ×8 at 0.8732 0.3765 0.2951; neighbours 1 U at 1.83 Å, 3 Rb at 2.73–3.59 Å
O ×8 at 0.0456 0.2310 0.2832; neighbours 3 U at 2.24–2.50 Å, 2 Rb at 3.35–3.62 Å
O ×8 at 0.7253 0.0002 0.2430; neighbours 1 U at 1.83 Å, 2 Rb at 2.85–2.99 Å
Volume 850.8 Å³ per formula unit, formation energy -3.091 eV/atom

---

MgNiRe2O8
Space group C2/m (No. 12), 24 atoms in the conventional cell
Cell: a = 8.817 Å, b = 6.101 Å, c = 5.341 Å, β = 96.61 °
Mg ×2 at 0.5000 0.5000 0.0000; neighbours 6 O at 2.01–2.10 Å
Re ×4 at 0.8784 0.5000 0.8293; neighbours 5 O at 1.80–2.12 Å, 1 Re at 2.65 Å
Ni ×2 at 0.0000 0.0000 0.5000; neighbours 6 O at 1.98–2.08 Å
O ×4 at 0.1186 0.5000 0.8300; neighbours 2 Re at 1.82–2.12 Å
O ×8 at 0.0977 0.2227 0.2716; neighbours 1 Re at 1.80 Å, 1 Ni at 2.08 Å, 1 Mg at 2.10 Å
O ×4 at 0.6690 0.5000 0.7788; neighbours 1 Re at 1.83 Å, 1 Ni at 1.98 Å, 1 Mg at 2.01 Å
Volume 142.7 Å³ per formula unit, formation energy -1.638 eV/atom

---

Os3Sn7
Space group Im-3m (No. 229), 40 atoms in the conventional cell
Cell: a = 9.360 Å
Sn ×12 at 0.5000 0.2500 0.0000; neighbours 4 Os at 2.76 Å, 4 Sn at 3.31 Å
Sn ×16 at 0.1611 0.1611 0.8389; neighbours 3 Os at 2.74 Å, 4 Sn at 2.88–3.02 Å
Os ×12 at 0.5000 0.1557 0.5000; neighbours 8 Sn at 2.74–2.76 Å, 1 Os at 2.92 Å
Volume 205.0 Å³ per formula unit, formation energy -0.028 eV/atom
Same arrangement of atoms: Pt3In7, Ni3Ga7, Ru3Sn7, Mg7Ir3